Relaxed crystal structures (computed, machine-learned potential, ±0.05 eV/atom)

### Li5V3P8O29
Space group P1 (No. 1), 90 atoms in the conventional cell
Cell: a = 9.576 Å, b = 9.588 Å, c = 13.961 Å, α = 90.89 °, β = 90.20 °, γ = 119.90 °
Li: neighbours 4 to 5 O at 1.80–2.48 Å
V: neighbours 6 O at 1.76–2.02 Å
P: neighbours 4 O at 1.46–1.62 Å
O: neighbours 1 to 2 P at 1.46–1.62 Å, 0 to 2 Li at 1.80–2.48 Å, 0 to 1 V at 1.76–2.02 Å
Volume 555.4 Å³ per formula unit, formation energy -2.475 eV/atom

### Ca4H9As3O16
Space group P2_1/c (No. 14), 128 atoms in the conventional cell
Cell: a = 5.786 Å, b = 10.151 Å, c = 22.752 Å, β = 96.87 °
Ca ×4 at 0.1711 0.2277 0.5019; neighbours 7 O at 2.29–2.51 Å
Ca ×4 at 0.5028 0.3525 0.6415; neighbours 7 O at 2.31–2.48 Å
Ca ×4 at 0.3848 0.8190 0.6078; neighbours 8 O at 2.29–3.03 Å
Ca ×4 at 0.9375 0.8636 0.7441; neighbours 8 O at 2.34–2.69 Å
As ×4 at 0.3690 0.0472 0.7144; neighbours 4 O at 1.68–1.69 Å
As ×4 at 0.0386 0.5007 0.5970; neighbours 4 O at 1.67–1.70 Å
As ×4 at 0.7283 0.0841 0.5491; neighbours 4 O at 1.66–1.76 Å
H ×4 at 0.4011 0.6241 0.5101; neighbours 1 O at 0.97 Å
H ×4 at 0.6001 0.5714 0.5563; neighbours 1 O at 0.99 Å
H ×4 at 0.7354 0.6380 0.6802; neighbours 1 O at 0.99 Å
H ×4 at 0.8593 0.7142 0.6327; neighbours 1 O at 0.99 Å
H ×4 at 0.2343 0.6303 0.6928; neighbours 1 O at 0.99 Å
H ×4 at 0.4006 0.7296 0.7308; neighbours 1 O at 0.98 Å
H ×4 at 0.2251 0.6411 0.8075; neighbours 1 O at 0.99 Å
H ×4 at 0.0814 0.7138 0.8505; neighbours 1 O at 0.98 Å
H ×4 at 0.0683 0.0679 0.6166; neighbours 1 O at 1.03 Å
O ×4 at 0.3556 0.2134 0.7134; neighbours 1 As at 1.69 Å, 2 Ca at 2.39–2.56 Å
O ×4 at 0.6350 0.9981 0.7014; neighbours 1 As at 1.68 Å, 2 Ca at 2.34–3.03 Å
O ×4 at 0.1721 0.9778 0.6625; neighbours 1 As at 1.69 Å, 2 Ca at 2.45–2.69 Å
O ×4 at 0.2966 0.9917 0.7796; neighbours 1 As at 1.69 Å, 2 Ca at 2.46–2.50 Å
O ×4 at 0.0415 0.6644 0.5825; neighbours 1 As at 1.69 Å, 2 Ca at 2.42–2.54 Å
O ×4 at 0.7621 0.4482 0.5845; neighbours 1 As at 1.68 Å, 1 Ca at 2.31 Å
O ×4 at 0.1607 0.4759 0.6679; neighbours 1 As at 1.70 Å, 2 Ca at 2.43–2.48 Å
O ×4 at 0.2160 0.4152 0.5582; neighbours 1 As at 1.67 Å, 2 Ca at 2.29–2.45 Å
O ×4 at 0.1981 0.8861 0.5183; neighbours 1 As at 1.67 Å, 2 Ca at 2.29–2.42 Å
O ×4 at 0.5122 0.1751 0.5695; neighbours 1 As at 1.66 Å, 2 Ca at 2.41–2.44 Å
O ×4 at 0.6945 0.9249 0.5629; neighbours 1 As at 1.66 Å, 2 Ca at 2.33–2.42 Å
O ×4 at 0.9900 0.1391 0.5886; neighbours 1 H at 1.03 Å, 1 As at 1.76 Å, 1 Ca at 2.51 Å
O ×4 at 0.5193 0.6531 0.5411; neighbours 2 H at 0.97–0.99 Å, 2 Ca at 2.46 Å
O ×4 at 0.7492 0.7258 0.6623; neighbours 2 H at 0.99 Å, 2 Ca at 2.47–2.50 Å
O ×4 at 0.2688 0.7250 0.6996; neighbours 2 H at 0.98 Å, 2 Ca at 2.46–2.67 Å
O ×4 at 0.1603 0.7288 0.8154; neighbours 2 H at 0.98 Å, 2 Ca at 2.38–2.42 Å
Volume 331.7 Å³ per formula unit, formation energy -1.969 eV/atom